# Crystal structures (calculated, from a machine-learned potential, ±0.05 eV/atom)

### Ta7Fe6
Space group R-3m (No. 166), 39 atoms in the conventional cell
Cell: a = 4.932 Å, c = 27.179 Å
Ta ×3 at 0.3333 0.6667 0.6667; neighbours 6 Fe at 2.56 Å, 6 Ta at 2.88 Å
Ta ×6 at 0.0000 0.0000 0.8335; neighbours 6 Fe at 2.80–2.82 Å, 9 Ta at 2.85–3.14 Å
Ta ×6 at 0.6667 0.3333 0.9848; neighbours 7 Ta at 2.80–2.96 Å, 9 Fe at 2.88–2.99 Å
Ta ×6 at 0.6667 0.3333 0.8818; neighbours 8 Ta at 2.63–3.14 Å, 6 Fe at 2.70 Å
Fe ×18 at 0.6742 0.8371 0.7441; neighbours 4 Fe at 2.41–2.52 Å, 8 Ta at 2.56–2.99 Å
Volume 190.8 Å³ per formula unit, formation energy -0.163 eV/atom

### GdWBrO4
Space group P-1 (No. 2), 28 atoms in the conventional cell
Cell: a = 6.888 Å, b = 7.260 Å, c = 10.979 Å, α = 105.17 °, β = 107.28 °, γ = 93.08 °
Gd ×2 at 0.6457 0.1246 0.7311; neighbours 5 O at 2.29–2.68 Å, 3 Br at 2.89–2.93 Å
Gd ×2 at 0.3883 0.6533 0.7682; neighbours 7 O at 2.30–3.04 Å, 1 Br at 2.97 Å
W ×2 at 0.7332 0.8127 0.1326; neighbours 4 O at 1.76–1.80 Å
W ×2 at 0.7728 0.5958 0.6276; neighbours 4 O at 1.75–1.81 Å
Br ×2 at 0.2578 0.9872 0.5184; neighbours 2 Gd at 2.89–2.93 Å
Br ×2 at 0.1908 0.7108 0.9789; neighbours 2 Gd at 2.93–2.97 Å
O ×2 at 0.6705 0.7267 0.9583; neighbours 1 W at 1.76 Å, 1 Gd at 2.31 Å
O ×2 at 0.0010 0.8687 0.2073; neighbours 1 W at 1.76 Å, 1 Gd at 2.32 Å
O ×2 at 0.6230 0.6502 0.2008; neighbours 1 W at 1.80 Å, 2 Gd at 2.32–2.68 Å
O ×2 at 0.3963 0.9842 0.8224; neighbours 1 W at 1.80 Å, 2 Gd at 2.31–2.52 Å
O ×2 at 0.0399 0.6532 0.6706; neighbours 1 W at 1.75 Å, 1 Gd at 2.32 Å
O ×2 at 0.7160 0.4194 0.7017; neighbours 1 W at 1.77 Å, 2 Gd at 2.29–3.04 Å
O ×2 at 0.6686 0.5098 0.4515; neighbours 1 W at 1.77 Å, 1 Gd at 2.30 Å
O ×2 at 0.6560 0.7958 0.7003; neighbours 1 W at 1.81 Å, 2 Gd at 2.33–2.46 Å
Volume 125.2 Å³ per formula unit, formation energy -2.666 eV/atom

### MgIr2Ge
Space group Fm-3m (No. 225), 16 atoms in the conventional cell
Cell: a = 6.059 Å
Mg ×4 at 0.5000 0.5000 0.0000; neighbours 8 Ir at 2.62 Å, 6 Ge at 3.03 Å
Ge ×4 at 0.5000 0.0000 0.0000; neighbours 8 Ir at 2.62 Å, 6 Mg at 3.03 Å
Ir ×8 at 0.7500 0.2500 0.2500; neighbours 4 Ge at 2.62 Å, 4 Mg at 2.62 Å, 6 Ir at 3.03 Å
Volume 55.6 Å³ per formula unit, formation energy -0.324 eV/atom

### TlAsS2
Space group P2_1/c (No. 14), 32 atoms in the conventional cell
Cell: a = 6.075 Å, b = 11.296 Å, c = 12.196 Å, β = 104.61 °
Tl ×4 at 0.3382 0.3132 0.4459; neighbours 6 S at 2.97–3.47 Å
Tl ×4 at 0.7675 0.0581 0.3983; neighbours 6 S at 2.91–3.62 Å
As ×4 at 0.7262 0.3341 0.1938; neighbours 3 S at 2.19–2.32 Å
As ×4 at 0.9625 0.9130 0.8645; neighbours 3 S at 2.20–2.31 Å
S ×4 at 0.9201 0.7880 0.3310; neighbours 2 As at 2.30 Å, 2 Tl at 3.35 Å
S ×4 at 0.2306 0.4622 0.8185; neighbours 2 As at 2.31 Å, 4 Tl at 3.17–3.62 Å
S ×4 at 0.7836 0.3144 0.3772; neighbours 1 As at 2.19 Å, 3 Tl at 2.91–3.26 Å
S ×4 at 0.3127 0.9436 0.8504; neighbours 1 As at 2.20 Å, 3 Tl at 2.95–3.19 Å
Volume 101.2 Å³ per formula unit, formation energy -0.279 eV/atom